## Crystal structures (computed, ±0.05 eV/atom)

### ScTi9N9
Space group P-1 (No. 2), 19 atoms in the conventional cell
Cell: a = 5.192 Å, b = 6.001 Å, c = 6.716 Å, α = 77.11 °, β = 75.03 °, γ = 73.22 °
Sc ×1; neighbours 6 N at 2.16 Å
Ti ×2; neighbours 5 N at 2.06–2.11 Å
Ti ×2; neighbours 6 N at 2.10–2.16 Å
Ti ×2; neighbours 5 N at 2.06–2.13 Å
Ti ×2; neighbours 5 N at 2.07–2.13 Å
Ti ×1; neighbours 6 N at 2.12 Å
N ×2; neighbours 5 Ti at 2.06–2.13 Å, 1 Sc at 2.16 Å
N ×2; neighbours 5 Ti at 2.10–2.16 Å, 1 Sc at 2.16 Å
N ×1; neighbours 6 Ti at 2.10–2.13 Å
N ×2; neighbours 5 Ti at 2.06–2.11 Å, 1 Sc at 2.16 Å
N ×2; neighbours 6 Ti at 2.10–2.13 Å
Volume 191.0 Å³ per formula unit, formation energy -1.764 eV/atom

---

### YScN2
Space group R-3m (No. 166), 12 atoms in the conventional cell
Cell: a = 3.316 Å, c = 16.238 Å
Y ×3; neighbours 6 N at 2.39 Å
Sc ×3; neighbours 6 N at 2.30 Å
N ×6; neighbours 3 Sc at 2.30 Å, 3 Y at 2.39 Å
Volume 51.5 Å³ per formula unit, formation energy -1.975 eV/atom